Crystal structures (calculated, from a machine-learned potential, ±0.05 eV per atom)

### Na3AlAs2O8
Space group P2_1/c (No. 14), 56 atoms in the conventional cell
Cell: a = 6.554 Å, b = 11.699 Å, c = 9.429 Å, β = 96.48 °
Na ×4 at 0.7691 0.8480 0.3714
Na ×4 at 0.0979 0.9177 0.7852
Na ×4 at 0.3751 0.3964 0.4754
Al ×4 at 0.7196 0.1471 0.5620
As ×4 at 0.1355 0.6734 0.6222
As ×4 at 0.3932 0.4141 0.8213
O ×4 at 0.2708 0.5955 0.5206
O ×4 at 0.0833 0.8017 0.5347
O ×4 at 0.5888 0.4889 0.7741
O ×4 at 0.7692 0.0021 0.5981
O ×4 at 0.9227 0.6159 0.6673
O ×4 at 0.4788 0.3261 0.9627
O ×4 at 0.2511 0.3437 0.6946
O ×4 at 0.2776 0.7197 0.7751
Volume 179.6 Å³ per formula unit, formation energy -30.49 eV per formula unit

### NaAlAs2O7
Space group P2_1/c (No. 14), 44 atoms in the conventional cell
Cell: a = 6.887 Å, b = 8.096 Å, c = 9.520 Å, β = 107.56 °
Na ×4 at 0.6921 0.1381 0.0305
Al ×4 at 0.2197 0.2738 0.0061
As ×4 at 0.4440 0.0359 0.2976
As ×4 at 0.9842 0.4118 0.2077
O ×4 at 0.9673 0.9035 0.6334
O ×4 at 0.5983 0.8947 0.8742
O ×4 at 0.7319 0.3762 0.2125
O ×4 at 0.8754 0.5912 0.6171
O ×4 at 0.9807 0.7554 0.3960
O ×4 at 0.4280 0.3176 0.9160
O ×4 at 0.6662 0.5597 0.8523
Volume 126.5 Å³ per formula unit, formation energy -23.20 eV per formula unit

### Ni4AlAs3
Space group P-6m2 (No. 187), 8 atoms in the conventional cell
Cell: a = 3.620 Å, c = 9.840 Å
Al ×1 at 0.0000 0.0000 0.0000
Ni ×2 at 0.3333 0.6667 0.1271
Ni ×2 at 0.3333 0.6667 0.6253
As ×1 at 0.0000 0.0000 0.5000
As ×2 at 0.6667 0.3333 0.2411
Volume 111.7 Å³ per formula unit, formation energy -2.96 eV per formula unit

### Al16As9O76
Space group P1 (No. 1), 101 atoms in the conventional cell
Cell: a = 7.036 Å, b = 15.459 Å, c = 16.793 Å, α = 97.87 °, β = 101.49 °, γ = 102.03 °
Al: neighbours 4 to 6 O at 1.71–2.33 Å
As: neighbours 4 O at 1.64–1.73 Å
O: neighbours 0 to 1 As at 1.64–1.73 Å, 0 to 3 Al at 1.71–2.33 Å, 0 to 2 O at 1.21–1.58 Å
Volume 1720.2 Å³ per formula unit, formation energy -137.31 eV per formula unit

### Al4As3O23
Space group R3 (No. 146), 90 atoms in the conventional cell
Cell: a = 10.793 Å, c = 13.778 Å
Al ×9 at 0.5191 0.0799 0.2957
Al ×3 at 0.3333 0.6667 0.8184
As ×9 at 0.1717 0.3286 0.8448
O ×9 at 0.3888 0.0603 0.2143
O ×9 at 0.4991 0.9675 0.3913
O ×9 at 0.6636 0.1105 0.2255
O ×9 at 0.5022 0.7833 0.8756
O ×9 at 0.0333 0.1442 0.0446
O ×3 at 0.3333 0.6667 0.3913
O ×9 at 0.4794 0.9512 0.0387
O ×9 at 0.1276 0.2822 0.0649
O ×3 at 0.3333 0.6667 0.3039
Volume 463.3 Å³ per formula unit, formation energy -36.30 eV per formula unit

### Pt5AlAs
Space group P4/mmm (No. 123), 7 atoms in the conventional cell
Cell: a = 3.918 Å, c = 6.967 Å
Al ×1 at 0.5000 0.5000 0.0000
As ×1 at 0.0000 0.0000 0.5000
Pt ×4 at 0.0000 0.5000 0.2742
Pt ×1 at 0.0000 0.0000 0.0000
Volume 107.0 Å³ per formula unit, formation energy -3.45 eV per formula unit
Same arrangement of atoms: Pt5SiSn, Pd5SnP, Pt5AgSi, Pt5InSi

### Sr3AlAs3
Space group Cmce (No. 64), 56 atoms in the conventional cell
Cell: a = 19.089 Å, b = 6.538 Å, c = 12.646 Å
Sr ×8 at 0.0000 0.8246 0.6508
Sr ×16 at 0.8230 0.6878 0.8688
Al ×8 at 0.9150 0.0000 0.0000
As ×8 at 0.5000 0.2907 0.8971
As ×16 at 0.6588 0.7047 0.8796
Volume 197.3 Å³ per formula unit, formation energy -8.68 eV per formula unit

### AuAl3
Space group I4/mmm (No. 139), 8 atoms in the conventional cell
Cell: a = 4.015 Å, c = 8.039 Å
Al ×4 at 0.5000 0.0000 0.7500
Al ×2 at 0.0000 0.0000 0.5000
Au ×2 at 0.0000 0.0000 0.0000
Volume 64.8 Å³ per formula unit, formation energy -0.25 eV per formula unit
Same arrangement of atoms: Rh3Pb, Na3Mg, Mg3Tc, AgPb3

---

Crystal structures (±1.2 kcal/mol per atom)

Yb3Al
Space group Fm-3m (No. 225), 16 atoms in the conventional cell
Cell: a = 7.755 Å
Yb ×8; neighbours 10 Yb at 3.36–3.88 Å, 4 Al at 3.36 Å
Yb ×4; neighbours 8 Yb at 3.36 Å
Al ×4; neighbours 8 Yb at 3.36 Å
Volume 116.6 Å³ per formula unit, formation energy -7 kcal/mol

---

ZnAl2
Space group P-3m1 (No. 164), 3 atoms in the conventional cell
Cell: a = 2.819 Å, c = 6.940 Å
Al ×2; neighbours 3 Zn at 2.82 Å, 9 Al at 2.82–2.85 Å
Zn ×1; neighbours 6 Al at 2.82 Å, 6 Zn at 2.82 Å
Volume 47.8 Å³ per formula unit, formation energy 2 kcal/mol

---

ZnAl3
Space group Pm-3m (No. 221), 4 atoms in the conventional cell
Cell: a = 4.010 Å
Al ×3; neighbours 8 Al at 2.84 Å, 4 Zn at 2.84 Å
Zn ×1; neighbours 12 Al at 2.84 Å
Volume 64.5 Å³ per formula unit, formation energy 4 kcal/mol

---

ZrZnAl2
Space group P4/mmm (No. 123), 4 atoms in the conventional cell
Cell: a = 4.078 Å, c = 4.020 Å
Zr ×1; neighbours 8 Al at 2.86 Å, 4 Zn at 2.88 Å, 6 Zr at 4.02–4.08 Å
Al ×2; neighbours 4 Zr at 2.86 Å, 4 Zn at 2.86 Å, 4 Al at 2.88 Å
Zn ×1; neighbours 8 Al at 2.86 Å, 4 Zr at 2.88 Å
Volume 66.9 Å³ per formula unit, formation energy -46 kcal/mol

---

Zr2Al
Space group I4/mcm (No. 140), 12 atoms in the conventional cell
Cell: a = 6.798 Å, c = 5.387 Å
Zr ×8; neighbours 4 Al at 2.91 Å, 11 Zr at 2.93–3.65 Å
Al ×4; neighbours 2 Al at 2.69 Å, 8 Zr at 2.91 Å
Volume 62.2 Å³ per formula unit, formation energy -24 kcal/mol

---

Zr5Al3
Space group I4/mcm (No. 140), 32 atoms in the conventional cell
Cell: a = 11.017 Å, c = 5.372 Å
Zr ×4; neighbours 10 Zr at 2.69–3.49 Å, 4 Al at 2.87 Å
Zr ×16; neighbours 6 Al at 2.90–3.12 Å, 9 Zr at 3.14–3.63 Å
Al ×4; neighbours 2 Al at 2.69 Å, 8 Zr at 2.90 Å
Al ×8; neighbours 10 Zr at 2.87–3.12 Å
Volume 163.0 Å³ per formula unit, formation energy -74 kcal/mol

---

ZrAl
Space group Cmcm (No. 63), 8 atoms in the conventional cell
Cell: a = 3.363 Å, b = 10.851 Å, c = 4.246 Å
Zr ×4; neighbours 7 Al at 2.87–3.02 Å, 10 Zr at 3.34–4.25 Å
Al ×4; neighbours 2 Al at 2.63 Å, 7 Zr at 2.87–3.02 Å
Volume 38.7 Å³ per formula unit, formation energy -24 kcal/mol

---

ZrAl2
Space group P6_3/mmc (No. 194), 12 atoms in the conventional cell
Cell: a = 5.264 Å, c = 8.709 Å
Zr ×4; neighbours 12 Al at 3.09–3.12 Å, 4 Zr at 3.22–3.24 Å
Al ×6; neighbours 6 Al at 2.56–2.70 Å, 6 Zr at 3.09–3.12 Å
Al ×2; neighbours 6 Al at 2.68 Å, 6 Zr at 3.09 Å
Volume 52.3 Å³ per formula unit, formation energy -39 kcal/mol

---

ZAl6 (Cmcm), Z = Mn, Tc and Re (±5 kJ/mol per atom)

MnAl6: a 7.494 Å; b 6.457 Å; c 8.802 Å; volume per formula unit 106.5 Å³; Z–Al distance 2.43 Å; energy of formation -102 kJ/mol. TcAl6: a 7.575 Å; b 6.571 Å; c 8.962 Å; volume per formula unit 111.5 Å³; Z–Al distance 2.51 Å; energy of formation -190 kJ/mol. ReAl6: a 7.576 Å; b 6.588 Å; c 9.006 Å; volume per formula unit 112.4 Å³; Z–Al distance 2.53 Å; energy of formation -138 kJ/mol.

---

Crystal structures (±0.05 eV per atom)

Sc4Al
Space group P-1 (No. 2), 10 atoms in the conventional cell
Cell: a = 5.917 Å, b = 5.919 Å, c = 7.770 Å, α = 69.90 °, β = 79.40 °, γ = 60.20 °
Sc ×2 at 0.3640 0.2593 0.3332; neighbours 3 Al at 2.96–3.20 Å, 11 Sc at 3.12–3.94 Å
Sc ×2 at 0.3823 0.8490 0.1520; neighbours 3 Al at 2.95–3.24 Å, 11 Sc at 3.01–4.11 Å
Sc ×2 at 0.8384 0.3455 0.0584; neighbours 3 Al at 2.87–3.63 Å, 11 Sc at 3.03–4.04 Å
Sc ×2 at 0.8132 0.3097 0.4593; neighbours 2 Al at 2.89–2.96 Å, 11 Sc at 3.03–4.11 Å
Al ×2 at 0.8596 0.8099 0.2544; neighbours 11 Sc at 2.87–3.63 Å
Volume 110.9 Å³ per formula unit, formation energy -1.03 eV per formula unit

ScAl3
Space group Pm-3m (No. 221), 4 atoms in the conventional cell
Cell: a = 4.086 Å
Sc ×1 at 0.0000 0.0000 0.0000; neighbours 12 Al at 2.89 Å, 6 Sc at 4.09 Å
Al ×3 at 0.5000 0.0000 0.5000; neighbours 8 Al at 2.89 Å, 4 Sc at 2.89 Å
Volume 68.2 Å³ per formula unit, formation energy -1.85 eV per formula unit
Same arrangement of atoms: Mg3Tm, TiPd3, PuSn3, PmSn3

ScAl
Space group Cmcm (No. 63), 8 atoms in the conventional cell
Cell: a = 3.325 Å, b = 11.036 Å, c = 4.350 Å
Sc ×4 at 0.0000 0.1615 0.2500; neighbours 7 Al at 2.92–3.05 Å, 8 Sc at 3.33–4.18 Å
Al ×4 at 0.0000 0.4299 0.2500; neighbours 2 Al at 2.67 Å, 7 Sc at 2.92–3.05 Å
Volume 39.9 Å³ per formula unit, formation energy -0.87 eV per formula unit

Sc3Al
Space group Pm-3m (No. 221), 4 atoms in the conventional cell
Cell: a = 4.421 Å
Sc ×3 at 0.5000 0.0000 0.5000; neighbours 8 Sc at 3.13 Å, 4 Al at 3.13 Å
Al ×1 at 0.0000 0.0000 0.0000; neighbours 12 Sc at 3.13 Å
Volume 86.4 Å³ per formula unit, formation energy -0.99 eV per formula unit
Same arrangement of atoms: CaPb3, Rb3Ti, Eu3Th, Pr3Y

YbScAl4
Space group F-43m (No. 216), 24 atoms in the conventional cell
Cell: a = 7.687 Å
Yb ×4 at 0.0000 0.0000 0.5000; neighbours 12 Al at 3.19 Å, 4 Sc at 3.33 Å
Sc ×4 at 0.2500 0.7500 0.2500; neighbours 12 Al at 3.19 Å, 4 Yb at 3.33 Å
Al ×16 at 0.8751 0.8751 0.1249; neighbours 6 Al at 2.72 Å, 3 Sc at 3.19 Å, 3 Yb at 3.19 Å
Volume 113.6 Å³ per formula unit, formation energy -2.58 eV per formula unit
Same arrangement of atoms: GdYCo4, HoCu4Au, GdPt4In, CeYFe4

Sc2ZnAl
Space group Fm-3m (No. 225), 16 atoms in the conventional cell
Cell: a = 6.709 Å
Sc ×8 at 0.7500 0.7500 0.7500; neighbours 4 Zn at 2.91 Å, 4 Al at 2.91 Å, 6 Sc at 3.35 Å
Al ×4 at 0.0000 0.5000 0.5000; neighbours 8 Sc at 2.91 Å
Zn ×4 at 0.0000 0.0000 0.5000; neighbours 8 Sc at 2.91 Å
Volume 75.5 Å³ per formula unit, formation energy -1.73 eV per formula unit
Same arrangement of atoms: BeIr2Si, Ca2MgCd, Pr2HgPb, LiAu2Ge

Al5Se8
Space group Imm2 (No. 44), 26 atoms in the conventional cell
Cell: a = 7.190 Å, b = 7.414 Å, c = 10.413 Å
Al ×4 at 0.5000 0.2592 0.3868; neighbours 6 Se at 2.47–2.64 Å
Al ×4 at 0.2258 0.0000 0.1136; neighbours 6 Se at 2.46–2.64 Å
Al ×2 at 0.0000 0.0000 0.5051; neighbours 4 Se at 2.40 Å
Se ×4 at 0.5000 0.7496 0.6239; neighbours 3 Al at 2.46 Å
Se ×4 at 0.7557 0.0000 0.8760; neighbours 3 Al at 2.48–2.51 Å
Se ×4 at 0.0000 0.2693 0.6341; neighbours 4 Al at 2.41–2.64 Å
Se ×4 at 0.7352 0.0000 0.3653; neighbours 4 Al at 2.40–2.64 Å
Volume 277.5 Å³ per formula unit, formation energy -12.13 eV per formula unit

SrAl2Se4
Space group Cccm (No. 66), 28 atoms in the conventional cell
Cell: a = 6.185 Å, b = 10.854 Å, c = 10.888 Å
Sr ×4 at 0.0000 0.0000 0.2500; neighbours 8 Se at 3.22–3.25 Å
Al ×8 at 0.0011 0.2598 0.0000; neighbours 4 Se at 2.37–2.41 Å
Se ×8 at 0.7500 0.2500 0.3324; neighbours 2 Al at 2.39 Å, 2 Sr at 3.25 Å
Se ×8 at 0.2356 0.0829 0.5000; neighbours 2 Al at 2.37–2.41 Å, 2 Sr at 3.22 Å
Volume 182.7 Å³ per formula unit, formation energy -10.60 eV per formula unit

---

EAl2 (Fd-3m), E = Sm, Eu, Gd, Tb, Dy, Er, Yb and Lu

| compound | a (Å) | E–Al distance (Å) | energy of formation (eV per formula unit) |
| --- | --- | --- | --- |
| SmAl2 | 7.911 | 3.28 | -1.73 |
| EuAl2 | 8.080 | 3.35 | -1.19 |
| GdAl2 | 7.873 | 3.26 | -1.73 |
| TbAl2 | 7.837 | 3.25 | -1.73 |
| DyAl2 | 7.810 | 3.24 | -1.74 |
| ErAl2 | 7.766 | 3.22 | -1.70 |
| YbAl2 | 7.865 | 3.26 | -1.22 |
| LuAl2 | 7.716 | 3.20 | -1.58 |

---

L2Al (Pnma), L = Tb, Dy, Ho and Er

- Tb2Al: a 6.543 Å, b 5.107 Å, c 9.347 Å, volume per formula unit 78.1 Å³, energy of formation -1.01 eV per formula unit
- Dy2Al: a 6.521 Å, b 5.082 Å, c 9.241 Å, volume per formula unit 76.6 Å³, energy of formation -1.04 eV per formula unit
- Ho2Al: a 6.480 Å, b 5.050 Å, c 9.247 Å, volume per formula unit 75.7 Å³, energy of formation -1.06 eV per formula unit
- Er2Al: a 6.468 Å, b 5.019 Å, c 9.227 Å, volume per formula unit 74.9 Å³, energy of formation -1.04 eV per formula unit